# Numbers of O neighbours of Li, 39316 sites with O alone (calculated)

neighbours,share
4,50%
6,33%
5,12%
3,4%

# Mixtures of solids and their lowest-energy products at 0 K

Li2O + Ac: no products of lower energy found
IrI3 + 3 Rb = Ir + 3 RbI   -931 ± 13 kJ/mol
Sb2S3 + Gd2S3: no products of lower energy found

# Relaxed crystal structures (±0.7 kcal/mol per atom)

### Li3VO2F2
Space group Cmmm (No. 65), 16 atoms in the conventional cell
Cell: a = 5.747 Å, b = 8.292 Å, c = 2.868 Å
Li ×2 at 0.0000 0.5000 0.0000; neighbours 2 F at 2.09 Å, 4 O at 2.09 Å
Li ×4 at 0.2500 0.7500 0.5000; neighbours 4 F at 2.03 Å, 2 O at 2.07 Å
V ×2 at 0.0000 0.0000 0.0000; neighbours 4 O at 1.97 Å, 2 F at 2.05 Å, 2 V at 2.87 Å
O ×4 at 0.2657 0.5000 0.5000; neighbours 2 V at 1.97 Å, 4 Li at 2.07–2.09 Å
F ×4 at 0.0000 0.7524 0.0000; neighbours 5 Li at 2.03–2.09 Å, 1 V at 2.05 Å
Volume 68.3 Å³ per formula unit, formation energy -511 kcal/mol

### LiMnPO4
Space group P2_1/c (No. 14), 28 atoms in the conventional cell
Cell: a = 5.197 Å, b = 6.069 Å, c = 10.396 Å, β = 115.13 °
Li ×4 at 0.5912 0.3606 0.4271; neighbours 5 O at 1.90–2.45 Å
Mn ×4 at 0.0506 0.3885 0.8350; neighbours 7 O at 2.19–2.51 Å
P ×4 at 0.6037 0.6499 0.8646; neighbours 4 O at 1.53 Å
O ×4 at 0.2803 0.8561 0.2740; neighbours 1 P at 1.54 Å, 2 Mn at 2.19–2.21 Å, 1 Li at 2.45 Å
O ×4 at 0.7162 0.4364 0.9494; neighbours 1 P at 1.54 Å, 1 Li at 1.90 Å, 2 Mn at 2.31–2.51 Å
O ×4 at 0.6881 0.8364 0.9746; neighbours 1 P at 1.53 Å, 2 Li at 1.92–2.11 Å, 1 Mn at 2.31 Å
O ×4 at 0.2530 0.3345 0.2388; neighbours 1 P at 1.55 Å, 1 Li at 2.01 Å, 2 Mn at 2.20 Å
Volume 74.2 Å³ per formula unit, formation energy -413 kcal/mol

# Isostructural LiZO2, Z = Eu, Gd, Tb and Dy, Pnma (No. 62) (±3 kJ/mol per atom)

compound  a (Å)   b (Å)  c (Å)  volume per formula unit (Å³)  energy of formation (kJ/mol)
LiEuO2    11.359  3.446  5.293  51.8                          -1128
LiGdO2    11.314  3.423  5.283  51.1                          -1217
LiTbO2    11.220  3.398  5.266  50.2                          -1230
LiDyO2    11.149  3.374  5.258  49.4                          -1239

# Solid-state reactions, energies at 0 K

3 Li2O + Ga2S3 ⟶ 3 Li2S + Ga2O3   -219 ± 30 kJ/mol
2 Cs2Se + ZrBr4 ⟶ 4 CsBr + ZrSe2   -596 ± 30 kJ/mol

# Mixtures of solids and their lowest-energy products at 0 K

Li2O + Np: no products of lower energy found

CsBr + Y: no products of lower energy found

CoF2 + 2 RbF -> Rb2CoF4
Formation energies (kcal/mol): CoF2 -161; RbF -133; Rb2CoF4 -444.
ΔE = 1×(-444) − 1×(-161) − 2×(-133) = -17 ± 1.2 kcal/mol

# Solid-state reactions, energies at 0 K

Li2O + BaBr2 → 2 LiBr + BaO
Formation energies (kJ/mol): Li2O -601.0; BaBr2 -747.5; LiBr -344.7; BaO -552.8.
ΔE = 2×(-344.7) + 1×(-552.8) − 1×(-601.0) − 1×(-747.5) ≈ 106 ± 10 kJ/mol

3 RbCl + NdBr3 → 3 RbBr + NdCl3
Formation energies (kJ/mol): RbCl -436.0; NdBr3 -841.7; RbBr -388.6; NdCl3 -1037.6.
ΔE = 3×(-388.6) + 1×(-1037.6) − 3×(-436.0) − 1×(-841.7) ≈ -54 ± 7 kJ/mol

2 Ag2O + HfCl4 → 4 AgCl + HfO2
Formation energies (kJ/mol): Ag2O -34.79; HfCl4 -1003.13; AgCl -127.46; HfO2 -1122.22.
ΔE = 4×(-127.46) + 1×(-1122.22) − 2×(-34.79) − 1×(-1003.13) ≈ -559 ± 18 kJ/mol

Y2Se3 + La2Te3 → Y2Te3 + La2Se3
Formation energies (kJ/mol): Y2Se3 -1060; La2Te3 -882; Y2Te3 -812; La2Se3 -1111.
ΔE = 1×(-812) + 1×(-1111) − 1×(-1060) − 1×(-882) = 19 ± 30 kJ/mol

3 SrS + Lu2Se3 → 3 SrSe + Lu2S3
Formation energies (kJ/mol): SrS -479.6; Lu2Se3 -1022.5; SrSe -459.5; Lu2S3 -1127.9.
ΔE = 3×(-459.5) + 1×(-1127.9) − 3×(-479.6) − 1×(-1022.5) ≈ -45 ± 30 kJ/mol

3 ZnCl2 + 2 NdBr3 → 3 ZnBr2 + 2 NdCl3
Formation energies (kJ/mol): ZnCl2 -420.0; NdBr3 -841.7; ZnBr2 -320.4; NdCl3 -1037.6.
ΔE = 3×(-320.4) + 2×(-1037.6) − 3×(-420.0) − 2×(-841.7) ≈ -93 ± 12 kJ/mol

2 K3N + 3 Ag2Te → 3 K2Te + 2 Ag3N
Formation energies (kJ/mol): K3N 185.98; Ag2Te -32.95; K2Te -343.18; Ag3N 318.66.
ΔE = 3×(-343.18) + 2×(318.66) − 2×(185.98) − 3×(-32.95) ≈ -665 ± 60 kJ/mol

K2Se + 2 AgCl → 2 KCl + Ag2Se
Formation energies (kJ/mol): K2Se -371; AgCl -127; KCl -437; Ag2Se -41.
ΔE = 2×(-437) + 1×(-41) − 1×(-371) − 2×(-127) = -290 ± 20 kJ/mol

BeS + ZnO → BeO + ZnS
Formation energies (kJ/mol): BeS -258; ZnO -352; BeO -611; ZnS -202.
ΔE = 1×(-611) + 1×(-202) − 1×(-258) − 1×(-352) = -203 ± 9 kJ/mol

2 LiF + CdCl2 → 2 LiCl + CdF2
Formation energies (kJ/mol): LiF -620; CdCl2 -394; LiCl -410; CdF2 -705.
ΔE = 2×(-410) + 1×(-705) − 2×(-620) − 1×(-394) = 109 ± 5 kJ/mol

5 Li2O + B2O3 = 2 Li5BO4   -2.46 ± 0.3 eV
UO3 + 3 PbO = Pb3UO6   -0.66 ± 0.17 eV
4 TlBr + HgBr2 = Tl4HgBr6   -0.23 ± 0.08 eV
PtF4 + CoF2 = CoPtF6   -0.74 ± 0.06 eV
TlF3 + SbF3 = TlSbF6   -1.76 ± 0.06 eV
Re2O7 + K2O = 2 KReO4   -6.25 ± 0.2 eV

# Mixtures of solids and their lowest-energy products at 0 K

Li2O + PbO: no products of lower energy found

Ga2Se3 + HgSe → HgGa2Se4
Formation energies (eV): Ga2Se3 -3.712; HgSe -0.551; HgGa2Se4 -4.517.
ΔE = 1×(-4.517) − 1×(-3.712) − 1×(-0.551) ≈ -0.25 ± 0.2 eV

ThSe2 + 4 Rb → Th + 2 Rb2Se
Formation energies (eV): ThSe2 -6.07; Rb 0.00; Th 0.00; Rb2Se -3.75.
ΔE = 1×(0.00) + 2×(-3.75) − 1×(-6.07) − 4×(0.00) = -1.43 ± 0.3 eV

# Relaxed crystal structures (±0.03 eV/atom)

### LiMn2B2O6
Space group P1 (No. 1), 66 atoms in the conventional cell
Cell: a = 5.225 Å, b = 9.949 Å, c = 13.717 Å, α = 90.80 °, β = 100.82 °, γ = 91.76 °
Li: neighbours 4 O at 1.85–2.34 Å
Mn: neighbours 5 O at 1.88–2.27 Å
B: neighbours 3 O at 1.33–1.43 Å
O: neighbours 1 B at 1.33–1.43 Å, 1 to 2 Mn at 1.88–2.27 Å, 0 to 1 Li at 1.85–2.34 Å
Volume 116.6 Å³ per formula unit, formation energy -2.369 eV/atom

---

### CsLiO
Space group Pnma (No. 62), 12 atoms in the conventional cell
Cell: a = 6.810 Å, b = 3.571 Å, c = 9.338 Å
Cs ×4; neighbours 6 O at 3.00–3.55 Å
Li ×4; neighbours 3 O at 1.90–1.94 Å
O ×4; neighbours 3 Li at 1.90–1.94 Å, 6 Cs at 3.00–3.55 Å
Volume 56.8 Å³ per formula unit, formation energy -1.590 eV/atom